# Relaxed crystal structure (computed, from a machine-learned potential, ±1.2 kcal/mol per atom)

### Y3Lu
Space group P6_3/mmc (No. 194), 8 atoms in the conventional cell
Cell: a = 7.227 Å, c = 5.629 Å
Y ×6 at 0.3358 0.1679 0.7500; neighbours 4 Lu at 3.49–3.61 Å, 8 Y at 3.51–3.64 Å
Lu ×2 at 0.6667 0.3333 0.2500; neighbours 12 Y at 3.49–3.61 Å
Volume 127.3 Å³ per formula unit, formation energy 0 kcal/mol

* * *

# Relaxed crystal structures (±0.07 eV/atom)

### RbNdS2
Space group R-3m (No. 166), 12 atoms in the conventional cell
Cell: a = 4.169 Å, c = 22.706 Å
Rb ×3 at 0.6667 0.3333 0.3333; neighbours 6 S at 3.32 Å
Nd ×3 at 0.0000 0.0000 0.5000; neighbours 6 S at 2.84 Å
S ×6 at 0.3333 0.6667 0.4340; neighbours 3 Nd at 2.84 Å, 3 Rb at 3.32 Å
Volume 113.9 Å³ per formula unit, formation energy -2.126 eV/atom

---

### NpN
Space group Pm-3m (No. 221), 2 atoms in the conventional cell
Cell: a = 3.000 Å
Np ×1 at 0.5000 0.5000 0.5000; neighbours 8 N at 2.60 Å
N ×1 at 0.0000 0.0000 0.0000; neighbours 8 Np at 2.60 Å
Volume 27.0 Å³ per formula unit, formation energy -0.742 eV/atom